## Crystal structures (computed, ±5 kJ/mol per atom)

LiNiPO4
Space group P-1 (No. 2), 28 atoms in the conventional cell
Cell: a = 5.144 Å, b = 7.358 Å, c = 8.488 Å, α = 100.68 °, β = 92.19 °, γ = 97.86 °
Li ×2 at 0.8828 0.9711 0.6408; neighbours 4 O at 1.90–2.02 Å
Li ×2 at 0.7064 0.4646 0.8288; neighbours 4 O at 1.97–2.13 Å
Ni ×2 at 0.2981 0.8006 0.8927; neighbours 4 O at 1.95–1.97 Å
Ni ×2 at 0.2807 0.3705 0.5856; neighbours 6 O at 1.95–2.15 Å
P ×2 at 0.7178 0.2822 0.4692; neighbours 4 O at 1.51–1.56 Å
P ×2 at 0.8162 0.7809 0.0871; neighbours 4 O at 1.52–1.55 Å
O ×2 at 0.9389 0.1872 0.5282; neighbours 1 P at 1.53 Å, 2 Li at 2.00 Å, 1 Ni at 2.05 Å
O ×2 at 0.9124 0.2858 0.9404; neighbours 1 P at 1.55 Å, 1 Ni at 1.96 Å, 1 Li at 2.13 Å
O ×2 at 0.7938 0.3602 0.3173; neighbours 1 P at 1.55 Å, 2 Ni at 1.95–2.09 Å
O ×2 at 0.6914 0.4600 0.5958; neighbours 1 P at 1.56 Å, 1 Li at 1.97 Å, 2 Ni at 2.12–2.15 Å
O ×2 at 0.8648 0.9904 0.1638; neighbours 1 P at 1.54 Å, 1 Ni at 1.97 Å, 1 Li at 2.02 Å
O ×2 at 0.6599 0.6703 0.1958; neighbours 1 P at 1.52 Å, 1 Ni at 1.95 Å, 1 Li at 1.99 Å
O ×2 at 0.6546 0.7407 0.9245; neighbours 1 P at 1.54 Å, 1 Ni at 1.96 Å, 1 Li at 2.10 Å
O ×2 at 0.4500 0.1626 0.4435; neighbours 1 P at 1.51 Å, 1 Li at 1.90 Å, 1 Ni at 2.08 Å
Volume 78.0 Å³ per formula unit, formation energy -1494 kJ/mol

Mg5Si8O30
Space group P1 (No. 1), 86 atoms in the conventional cell
Cell: a = 5.210 Å, b = 13.132 Å, c = 17.428 Å, α = 90.04 °, β = 90.34 °, γ = 90.00 °
Mg: neighbours 6 O at 1.97–2.48 Å
Si: neighbours 4 O at 1.60–1.63 Å
O: neighbours 0 to 2 O at 1.21–1.58 Å, 0 to 3 Mg at 1.97–2.48 Å, 0 to 2 Si at 1.60–1.63 Å
Volume 596.2 Å³ per formula unit, formation energy -10047 kJ/mol

Ba2YCr3O8
Space group P4/mmm (No. 123), 14 atoms in the conventional cell
Cell: a = 3.902 Å, c = 11.475 Å
Ba ×2 at 0.0000 0.0000 0.1632; neighbours 12 O at 2.70–3.15 Å
Y ×1 at 0.0000 0.0000 0.5000; neighbours 8 O at 2.40 Å
Cr ×2 at 0.5000 0.5000 0.3416; neighbours 5 O at 1.85–2.00 Å
Cr ×1 at 0.5000 0.5000 0.0000; neighbours 6 O at 1.95–2.07 Å
O ×4 at 0.5000 0.0000 0.3787; neighbours 2 Cr at 2.00 Å, 2 Y at 2.40 Å, 2 Ba at 3.15 Å
O ×2 at 0.0000 0.5000 0.0000; neighbours 2 Cr at 1.95 Å, 4 Ba at 2.70 Å
O ×2 at 0.5000 0.5000 0.1807; neighbours 2 Cr at 1.85–2.07 Å, 4 Ba at 2.77 Å
Volume 174.7 Å³ per formula unit, formation energy -3804 kJ/mol
Same arrangement of atoms: Ba2Cu3PrO8, Ba2Cu3LaO8, Ba2Co3YO8

LiFePO4
Space group Pbca (No. 61), 56 atoms in the conventional cell
Cell: a = 5.812 Å, b = 7.402 Å, c = 13.637 Å
Li ×8 at 0.7075 0.1744 0.7179; neighbours 5 O at 1.94–2.43 Å
Fe ×8 at 0.8852 0.1832 0.0336; neighbours 6 O at 2.03–2.53 Å
P ×8 at 0.3916 0.0526 0.1300; neighbours 4 O at 1.50–1.57 Å
O ×8 at 0.2983 0.9535 0.5485; neighbours 1 P at 1.57 Å, 3 Fe at 2.10–2.53 Å
O ×8 at 0.7950 0.0927 0.2704; neighbours 1 P at 1.50 Å, 2 Li at 1.94–2.10 Å
O ×8 at 0.9837 0.1286 0.6335; neighbours 1 P at 1.53 Å, 2 Li at 2.00–2.43 Å, 1 Fe at 2.03 Å
O ×8 at 0.5581 0.2055 0.0938; neighbours 1 P at 1.57 Å, 2 Fe at 2.08–2.17 Å, 1 Li at 2.10 Å
Volume 73.3 Å³ per formula unit, formation energy -1569 kJ/mol

DyNi10Si2
Space group P4/nmm (No. 129), 26 atoms in the conventional cell, origin choice 2
Cell: a = 8.138 Å, c = 4.643 Å
Dy ×2 at 0.7500 0.7500 0.2207; neighbours 16 Ni at 2.88–3.05 Å, 4 Si at 3.16 Å, 2 Dy at 4.64 Å
Si ×4 at 0.5000 0.0000 0.5000; neighbours 10 Ni at 2.30–2.52 Å, 2 Dy at 3.16 Å
Ni ×4 at 0.5000 0.5000 0.0000; neighbours 2 Si at 2.32 Å, 8 Ni at 2.40–2.46 Å, 2 Dy at 3.05 Å
Ni ×8 at 0.1039 0.7500 0.2376; neighbours 11 Ni at 2.38–2.96 Å, 2 Si at 2.52 Å, 1 Dy at 2.88 Å
Ni ×8 at 0.5266 0.7500 0.7285; neighbours 2 Si at 2.30 Å, 8 Ni at 2.40–2.59 Å, 2 Dy at 2.92–2.98 Å
Volume 153.7 Å³ per formula unit, formation energy -538 kJ/mol
Same arrangement of atoms: ErNi10Si2, HoNi10Si2, TbNi10Si2, TmNi10Si2

Na10Zr4Sn4Si9S3O48
Space group P1 (No. 1), 234 atoms in the conventional cell
Cell: a = 8.910 Å, b = 15.454 Å, c = 22.502 Å, α = 90.19 °, β = 90.41 °, γ = 90.23 °
Na: neighbours 4 to 8 O at 2.19–3.04 Å
Zr: neighbours 6 O at 1.94–2.36 Å
Si: neighbours 4 O at 1.59–1.65 Å
Sn: neighbours 6 O at 1.93–2.32 Å
S: neighbours 4 O at 1.45–1.49 Å
O: neighbours 0 to 1 S at 1.45–1.49 Å, 0 to 1 Sn at 1.93–2.32 Å, 0 to 3 Na at 2.19–3.04 Å, 0 to 1 Zr at 1.94–2.36 Å, 0 to 1 Si at 1.59–1.65 Å
Volume 1032.7 Å³ per formula unit, formation energy -19872 kJ/mol

ErI3
Space group P6_3/mmc (No. 194), 8 atoms in the conventional cell
Cell: a = 10.435 Å, c = 3.956 Å
Er ×2 at 0.3333 0.6667 0.7500; neighbours 6 I at 3.02 Å
I ×6 at 0.2074 0.4148 0.2500; neighbours 2 Er at 3.02 Å
Volume 186.6 Å³ per formula unit, formation energy -581 kJ/mol
Same arrangement of atoms: ScBr3

NaMo3Se3
Space group P6_3/m (No. 176), 14 atoms in the conventional cell
Cell: a = 8.584 Å, c = 4.470 Å
Na ×2 at 0.3333 0.6667 0.2500; neighbours 9 Se at 3.19–3.39 Å
Mo ×6 at 0.1520 0.1958 0.2500; neighbours 4 Se at 2.61–2.69 Å, 6 Mo at 2.65–2.71 Å
Se ×6 at 0.9142 0.3006 0.2500; neighbours 4 Mo at 2.61–2.69 Å, 3 Na at 3.19–3.39 Å
Volume 142.6 Å³ per formula unit, formation energy -483 kJ/mol
Same arrangement of atoms: RbMo3Se3, BaMo3Se3

* * *

## Crystal structures (±0.05 eV/atom)

Li2NiMnTi2O8
Space group C2/m (No. 12), 28 atoms in the conventional cell
Cell: a = 9.998 Å, b = 5.879 Å, c = 5.854 Å, β = 124.98 °
Li ×4 at 0.8769 0.5000 0.1393
Ti ×4 at 0.7500 0.2500 0.5000
Mn ×2 at 0.5000 0.5000 0.5000
Ni ×2 at 0.5000 0.5000 0.0000
O ×4 at 0.2516 0.5000 0.7164
O ×4 at 0.2631 0.5000 0.2830
O ×8 at 0.4866 0.2754 0.7202
Volume 140.9 Å³ per formula unit, formation energy -2.516 eV/atom

---

BaMgCuNiYO5
Space group Cm (No. 8), 20 atoms in the conventional cell
Cell: a = 17.869 Å, b = 3.824 Å, c = 3.884 Å, β = 99.59 °
Ba ×2 at 0.1703 0.5000 0.1282
Y ×2 at 0.9725 0.5000 0.9837
Mg ×2 at 0.8116 0.5000 0.7386
Cu ×2 at 0.0521 0.0000 0.5387
Ni ×2 at 0.8701 0.0000 0.3060
O ×2 at 0.8634 0.5000 0.2822
O ×2 at 0.8730 0.0000 0.8069
O ×2 at 0.0400 0.5000 0.5279
O ×2 at 0.0446 0.0000 0.0327
O ×2 at 0.7039 0.5000 0.6551
Volume 130.8 Å³ per formula unit, formation energy -2.334 eV/atom

---

CsCrH8N2O8
Space group I-42m (No. 121), 40 atoms in the conventional cell
Cell: a = 7.012 Å, c = 8.128 Å
Cs ×2 at 0.0000 0.0000 0.5000
Cr ×2 at 0.5000 0.5000 0.5000
H ×16 at 0.9788 0.3796 0.8197
N ×4 at 0.0000 0.5000 0.7500
O ×8 at 0.8654 0.1346 0.8353
O ×8 at 0.8057 0.1943 0.9974
Volume 199.8 Å³ per formula unit, formation energy -0.719 eV/atom

---

EuPd3B
Space group Pm-3m (No. 221), 5 atoms in the conventional cell
Cell: a = 4.313 Å
Eu ×1 at 0.0000 0.0000 0.0000
B ×1 at 0.5000 0.5000 0.5000
Pd ×3 at 0.0000 0.5000 0.5000
Volume 80.3 Å³ per formula unit, formation energy -0.489 eV/atom
Same arrangement of atoms: LaRh3C, NdPd3B, LuRu3C

---

GaSbCl6
Space group P2_1/c (No. 14), 32 atoms in the conventional cell
Cell: a = 9.583 Å, b = 7.781 Å, c = 12.247 Å, β = 101.76 °
Ga ×4 at 0.1647 0.7665 0.0804
Sb ×4 at 0.2546 0.2312 0.6239
Cl ×4 at 0.5206 0.6609 0.9043
Cl ×4 at 0.6778 0.8136 0.6909
Cl ×4 at 0.7502 0.4168 0.7824
Cl ×4 at 0.8800 0.3822 0.0705
Cl ×4 at 0.9950 0.9068 0.1300
Cl ×4 at 0.6608 0.0515 0.9307
Volume 223.5 Å³ per formula unit, formation energy -1.188 eV/atom

---

Eu7Cu44As23
Space group Fm-3m (No. 225), 296 atoms in the conventional cell
Cell: a = 16.568 Å
Eu ×24 at 0.0000 0.5000 0.7553
Eu ×4 at 0.5000 0.0000 0.0000
Cu ×96 at 0.7538 0.1365 0.8635
Cu ×48 at 0.1818 0.1818 0.5000
Cu ×32 at 0.9125 0.4125 0.5875
As ×48 at 0.1718 0.1718 0.0000
As ×32 at 0.6087 0.1087 0.8913
As ×8 at 0.7500 0.2500 0.7500
As ×4 at 0.0000 0.5000 0.5000
Volume 1137.0 Å³ per formula unit, formation energy -0.362 eV/atom
Same arrangement of atoms: Sr7Cu44As23

---

Li2Te2O5
Space group Pccn (No. 56), 72 atoms in the conventional cell
Cell: a = 8.177 Å, b = 24.015 Å, c = 5.134 Å
Li ×8 at 0.8394 0.8313 0.8253
Li ×8 at 0.1517 0.4184 0.3614
Te ×8 at 0.0720 0.9441 0.6430
Te ×8 at 0.5651 0.3062 0.6661
O ×8 at 0.8817 0.6608 0.6946
O ×8 at 0.5090 0.4663 0.6951
O ×8 at 0.4742 0.2787 0.3601
O ×8 at 0.1254 0.0828 0.2365
O ×8 at 0.8494 0.3725 0.9939
Volume 126.0 Å³ per formula unit, formation energy -1.609 eV/atom

---

RbGaVP2O10
Space group P2_1/c (No. 14), 60 atoms in the conventional cell
Cell: a = 8.195 Å, b = 7.517 Å, c = 14.077 Å, β = 109.00 °
Rb ×4 at 0.3332 0.9887 0.2304
V ×4 at 0.7926 0.0006 0.1346
Ga ×4 at 0.7485 0.9166 0.4829
P ×4 at 0.9796 0.8357 0.3479
P ×4 at 0.5398 0.2352 0.9594
O ×4 at 0.9443 0.8560 0.2340
O ×4 at 0.6612 0.0773 0.0053
O ×4 at 0.8706 0.7943 0.0491
O ×4 at 0.9814 0.1375 0.1261
O ×4 at 0.6066 0.8324 0.1319
O ×4 at 0.8149 0.8798 0.3701
O ×4 at 0.1325 0.9544 0.4004
O ×4 at 0.6373 0.3697 0.9177
O ×4 at 0.7297 0.1365 0.2018
O ×4 at 0.4711 0.3152 0.0390
Volume 205.0 Å³ per formula unit, formation energy -2.301 eV/atom